# Crystal structures (computed, ±1.2 kcal/mol per atom)

### Th2N2Se
Space group P-3m1 (No. 164), 5 atoms in the conventional cell
Cell: a = 4.014 Å, c = 7.134 Å
Th ×2 at 0.6667 0.3333 0.7047; neighbours 4 N at 2.37 Å, 3 Se at 3.13 Å
Se ×1 at 0.0000 0.0000 0.0000; neighbours 6 Th at 3.13 Å
N ×2 at 0.3333 0.6667 0.6279; neighbours 4 Th at 2.37 Å
Volume 99.6 Å³ per formula unit, formation energy -242 kcal/mol
Same arrangement of atoms: Dy2SeO2, Zr2SiO2, Hf2N2Se, La2SO2

---

### Ca11Fe2N10
Space group Cm (No. 8), 46 atoms in the conventional cell
Cell: a = 6.304 Å, b = 10.382 Å, c = 12.332 Å, β = 93.78 °
Ca ×4 at 0.3593 0.2081 0.1244; neighbours 4 N at 2.32–2.62 Å
Ca ×4 at 0.3160 0.8018 0.8702; neighbours 4 N at 2.31–2.63 Å
Ca ×4 at 0.7421 0.1923 0.3784; neighbours 5 N at 2.39–2.66 Å
Ca ×2 at 0.5671 0.0000 0.6255; neighbours 5 N at 2.44–2.56 Å
Ca ×4 at 0.6590 0.3060 0.6092; neighbours 5 N at 2.36–2.61 Å
Ca ×2 at 0.7675 0.0000 0.9912; neighbours 2 N at 2.30 Å
Ca ×2 at 0.3378 0.0000 0.3710; neighbours 5 N at 2.38–2.61 Å
Fe ×2 at 0.9298 0.0000 0.2403; neighbours 3 N at 1.73–1.74 Å
Fe ×2 at 0.9818 0.0000 0.7488; neighbours 3 N at 1.72 Å
N ×4 at 0.5681 0.3552 0.2573; neighbours 1 Fe at 1.74 Å, 5 Ca at 2.46–2.66 Å
N ×2 at 0.6616 0.0000 0.2609; neighbours 1 Fe at 1.73 Å, 3 Ca at 2.50–2.52 Å
N ×4 at 0.8489 0.1430 0.7237; neighbours 1 Fe at 1.72 Å, 4 Ca at 2.46–2.56 Å
N ×4 at 0.4509 0.1663 0.4945; neighbours 6 Ca at 2.36–2.44 Å
N ×4 at 0.6070 0.8015 0.9942; neighbours 5 Ca at 2.30–2.39 Å
N ×2 at 0.2549 0.0000 0.7384; neighbours 1 Fe at 1.73 Å, 5 Ca at 2.48–2.63 Å
Volume 402.7 Å³ per formula unit, formation energy -388 kcal/mol

---

### Na9Ca10Ta2P3S15O72
Space group P1 (No. 1), 111 atoms in the conventional cell
Cell: a = 8.807 Å, b = 8.928 Å, c = 22.419 Å, α = 89.67 °, β = 89.42 °, γ = 60.80 °
Na: neighbours 5 to 8 O at 2.27–2.92 Å
Ca: neighbours 6 to 8 O at 2.21–2.85 Å
Ta: neighbours 6 O at 1.85–2.04 Å
P: neighbours 4 O at 1.50–1.64 Å
S: neighbours 4 O at 1.44–1.56 Å
O: neighbours 0 to 1 P at 1.50–1.64 Å, 0 to 2 Ca at 2.21–2.85 Å, 0 to 2 Na at 2.27–2.92 Å, 0 to 1 S at 1.44–1.56 Å, 0 to 1 Ta at 1.85–2.04 Å
Volume 1538.9 Å³ per formula unit, formation energy -6021 kcal/mol

---

### MgMnV4O12
Space group C2 (No. 5), 36 atoms in the conventional cell
Cell: a = 10.604 Å, b = 8.370 Å, c = 5.843 Å, β = 112.20 °
Mg ×2 at 0.0000 0.7282 0.0000; neighbours 6 O at 2.01–2.30 Å
Mn ×2 at 0.0000 0.9399 0.5000; neighbours 6 O at 2.11–2.25 Å
V ×4 at 0.7939 0.3960 0.0287; neighbours 4 O at 1.59–1.84 Å
V ×4 at 0.7960 0.5945 0.5357; neighbours 4 O at 1.63–1.80 Å
O ×4 at 0.1217 0.8682 0.8924; neighbours 1 V at 1.71 Å, 1 Mg at 2.01 Å, 1 Mn at 2.25 Å
O ×4 at 0.8618 0.2235 0.0585; neighbours 1 V at 1.59 Å
O ×4 at 0.6309 0.6120 0.4458; neighbours 1 V at 1.63 Å, 1 Mn at 2.11 Å
O ×4 at 0.8643 0.5233 0.8501; neighbours 2 V at 1.80–1.84 Å, 1 Mg at 2.20 Å
O ×4 at 0.8473 0.4834 0.3291; neighbours 2 V at 1.76–1.78 Å
O ×4 at 0.8719 0.7741 0.5886; neighbours 1 V at 1.68 Å, 1 Mn at 2.14 Å, 1 Mg at 2.30 Å
Volume 240.1 Å³ per formula unit, formation energy -989 kcal/mol